PtBi polymorphs (computed, ±1.3 kJ/mol)

a) P6_3/mmc, 44.3 Å³ per formula unit, energy above the lowest 0.0 kJ/mol
   Bi: 6 Pt at 2.84 Å
   Pt: 2 Pt at 2.76 Å, 6 Bi at 2.84 Å
b) P6_3/mmc, 44.1 Å³ per formula unit, energy above the lowest 60.8 kJ/mol
   Bi: 6 Pt at 2.84 Å, 6 Bi at 3.67 Å
   Pt: 6 Bi at 2.84 Å

* * *

Relaxed crystal structures (±5 kJ/mol per atom)

### Pt3Bi
Space group I4/mmm (No. 139), 8 atoms in the conventional cell
Cell: a = 4.067 Å, c = 8.289 Å
Bi ×2 at 0.5000 0.5000 0.5000; neighbours 12 Pt at 2.88–2.90 Å
Pt ×4 at 0.0000 0.5000 0.2500; neighbours 8 Pt at 2.88–2.90 Å, 4 Bi at 2.90 Å
Pt ×2 at 0.0000 0.0000 0.5000; neighbours 4 Bi at 2.88 Å, 8 Pt at 2.90 Å
Volume 68.6 Å³ per formula unit, formation energy 40 kJ/mol

### Na2Mg4Hf4SiS11O48
Space group P1 (No. 1), 210 atoms in the conventional cell
Cell: a = 8.695 Å, b = 15.061 Å, c = 22.159 Å, α = 89.97 °, β = 89.81 °, γ = 90.00 °
Na: neighbours 5 to 6 O at 2.20–2.68 Å
Hf: neighbours 6 O at 1.86–2.20 Å
Mg: neighbours 6 O at 1.91–2.14 Å
Si: neighbours 4 O at 1.56–1.67 Å
S: neighbours 4 O at 1.43–1.53 Å
O: neighbours 0 to 1 S at 1.43–1.53 Å, 0 to 1 Mg at 1.91–2.14 Å, 0 to 1 Hf at 1.86–2.20 Å, 0 to 1 Si at 1.56–1.67 Å, 0 to 1 Na at 2.20–2.68 Å
Volume 967.3 Å³ per formula unit, formation energy -15529 kJ/mol

### Na3ScSn3P6O24
Space group P1 (No. 1), 111 atoms in the conventional cell
Cell: a = 8.669 Å, b = 8.698 Å, c = 22.096 Å, α = 89.86 °, β = 89.96 °, γ = 60.12 °
Na: neighbours 6 to 8 O at 2.33–2.87 Å
Sc: neighbours 6 O at 1.99–2.16 Å
Sn: neighbours 6 O at 1.98–2.06 Å
P: neighbours 4 O at 1.50–1.56 Å
O: neighbours 1 P at 1.50–1.56 Å, 0 to 1 Sc at 1.99–2.16 Å, 0 to 2 Na at 2.33–2.87 Å, 0 to 1 Sn at 1.98–2.06 Å
Volume 481.5 Å³ per formula unit, formation energy -9127 kJ/mol

### Pb5Te4Se
Space group I4/mmm (No. 139), 20 atoms in the conventional cell
Cell: a = 4.502 Å, c = 31.783 Å
Te ×4 at 0.5000 0.5000 0.4000; neighbours 6 Pb at 3.18–3.22 Å
Te ×4 at 0.0000 0.0000 0.3020; neighbours 6 Pb at 3.18–3.26 Å
Pb ×4 at 0.0000 0.0000 0.2013; neighbours 6 Te at 3.18–3.22 Å
Pb ×4 at 0.0000 0.0000 0.4046; neighbours 1 Se at 3.03 Å, 5 Te at 3.19–3.26 Å
Pb ×2 at 0.5000 0.5000 0.5000; neighbours 2 Te at 3.18 Å, 4 Se at 3.18 Å
Se ×2 at 0.5000 0.5000 0.0000; neighbours 6 Pb at 3.03–3.18 Å
Volume 322.0 Å³ per formula unit, formation energy -354 kJ/mol

### V6OsSi
Space group Pm-3 (No. 200), 8 atoms in the conventional cell
Cell: a = 4.740 Å
V ×6 at 0.5000 0.0000 0.2504; neighbours 10 V at 2.37–2.90 Å, 2 Si at 2.65 Å, 2 Os at 2.65 Å
Si ×1 at 0.5000 0.5000 0.5000; neighbours 12 V at 2.65 Å
Os ×1 at 0.0000 0.0000 0.0000; neighbours 12 V at 2.65 Å
Volume 106.5 Å³ per formula unit, formation energy -280 kJ/mol

### Na2BaFe4F12
Space group P1 (No. 1), 19 atoms in the conventional cell
Cell: a = 6.893 Å, b = 6.899 Å, c = 6.927 Å, α = 110.00 °, β = 109.41 °, γ = 108.75 °
Ba ×1 at 0.0001 0.9989 0.9979; neighbours 12 F at 2.73–2.85 Å
Na ×1 at 0.4409 0.9426 0.5014; neighbours 6 F at 2.28–2.50 Å
Na ×1 at 0.5041 0.5486 0.0485; neighbours 6 F at 2.30–2.66 Å
Fe ×1 at 0.0001 0.0068 0.5038; neighbours 6 F at 1.98–2.13 Å
Fe ×1 at 0.5006 0.4952 0.5032; neighbours 6 F at 1.97–2.12 Å
Fe ×1 at 0.9931 0.4959 0.9958; neighbours 6 F at 2.01–2.11 Å
Fe ×1 at 0.5012 0.0053 0.0046; neighbours 6 F at 2.00–2.10 Å
F ×1 at 0.7092 0.1870 0.8987; neighbours 2 Fe at 2.07 Å, 1 Na at 2.30 Å, 1 Ba at 2.75 Å
F ×1 at 0.2938 0.8019 0.0981; neighbours 2 Fe at 2.09–2.11 Å, 2 Na at 2.32–2.61 Å, 1 Ba at 2.81 Å
F ×1 at 0.2848 0.1825 0.4692; neighbours 2 Fe at 2.07–2.09 Å, 1 Na at 2.28 Å, 1 Ba at 2.73 Å
F ×1 at 0.7068 0.8076 0.5158; neighbours 2 Fe at 2.09–2.12 Å, 2 Na at 2.30–2.66 Å, 1 Ba at 2.79 Å
F ×1 at 0.5183 0.7204 0.8135; neighbours 2 Fe at 2.03–2.11 Å, 1 Na at 2.33 Å, 1 Ba at 2.78 Å
F ×1 at 0.4774 0.2847 0.1843; neighbours 2 Fe at 2.00–2.11 Å, 1 Na at 2.30 Å, 1 Ba at 2.77 Å
F ×1 at 0.1011 0.2970 0.8194; neighbours 2 Fe at 2.01–2.09 Å, 1 Na at 2.31 Å, 1 Ba at 2.76 Å
F ×1 at 0.9073 0.7082 0.1899; neighbours 2 Fe at 2.01–2.13 Å, 1 Na at 2.32 Å, 1 Ba at 2.79 Å
F ×1 at 0.7972 0.0665 0.2797; neighbours 2 Fe at 1.98–2.07 Å, 1 Ba at 2.76 Å
F ×1 at 0.2080 0.9306 0.7087; neighbours 2 Fe at 2.00–2.10 Å, 1 Na at 2.49 Å, 1 Ba at 2.83 Å
F ×1 at 0.7910 0.5204 0.7184; neighbours 2 Fe at 1.97–2.06 Å, 1 Ba at 2.73 Å
F ×1 at 0.2238 0.5000 0.2901; neighbours 2 Fe at 2.01–2.11 Å, 1 Na at 2.50 Å, 1 Ba at 2.85 Å
Volume 254.4 Å³ per formula unit, formation energy -5197 kJ/mol

### Ca2NiTaO6
Space group P2_1/m (No. 11), 20 atoms in the conventional cell
Cell: a = 5.378 Å, b = 7.613 Å, c = 5.539 Å, β = 92.42 °
Ca ×2 at 0.9782 0.2500 0.4590; neighbours 9 O at 2.31–3.11 Å
Ca ×2 at 0.5078 0.2500 0.9364; neighbours 8 O at 2.32–2.63 Å
Ta ×2 at 0.0000 0.0000 0.0000; neighbours 6 O at 1.95 Å
Ni ×2 at 0.5000 0.0000 0.5000; neighbours 6 O at 1.93–2.09 Å
O ×4 at 0.2103 0.5458 0.2930; neighbours 1 Ni at 1.93 Å, 1 Ta at 1.97 Å, 3 Ca at 2.33–2.75 Å
O ×4 at 0.7154 0.4567 0.1999; neighbours 1 Ta at 1.95 Å, 1 Ni at 2.09 Å, 3 Ca at 2.39–2.63 Å
O ×2 at 0.9095 0.7500 0.9743; neighbours 2 Ta at 1.97 Å, 2 Ca at 2.32–2.50 Å
O ×2 at 0.4063 0.2500 0.5233; neighbours 2 Ni at 1.97 Å, 3 Ca at 2.31–3.11 Å
Volume 113.3 Å³ per formula unit, formation energy -2646 kJ/mol

### Ag2NiSn3S8
Space group P1 (No. 1), 14 atoms in the conventional cell
Cell: a = 7.034 Å, b = 7.254 Å, c = 7.772 Å, α = 65.17 °, β = 63.31 °, γ = 72.85 °
Ni ×1 at 0.5122 0.5242 0.9935; neighbours 4 S at 2.16–2.18 Å
Ag ×1 at 0.5014 0.9380 0.9487; neighbours 4 S at 2.55–3.23 Å
Ag ×1 at 0.4779 0.0235 0.5174; neighbours 2 S at 2.36 Å
Sn ×1 at 0.1965 0.6945 0.5100; neighbours 6 S at 2.61–3.11 Å
Sn ×1 at 0.7797 0.3225 0.4867; neighbours 6 S at 2.54–3.41 Å
Sn ×1 at 0.9344 0.9615 0.0612; neighbours 5 S at 2.42–2.72 Å
S ×1 at 0.6341 0.7856 0.3392; neighbours 2 Ag at 2.37–3.23 Å, 3 Sn at 2.44–3.07 Å
S ×1 at 0.8301 0.3720 0.9841; neighbours 1 S at 2.08 Å, 1 Ni at 2.17 Å, 1 Sn at 2.72 Å
S ×1 at 0.7846 0.5334 0.7094; neighbours 1 S at 2.08 Å, 1 Ni at 2.17 Å, 2 Sn at 2.77–2.93 Å
S ×1 at 0.1378 0.0188 0.2111; neighbours 3 Sn at 2.42–3.41 Å, 1 Ag at 2.55 Å
S ×1 at 0.3862 0.2736 0.6710; neighbours 2 Ag at 2.36–2.69 Å, 2 Sn at 2.54–2.93 Å
S ×1 at 0.1780 0.6123 0.0237; neighbours 1 S at 2.08 Å, 1 Ni at 2.18 Å, 1 Sn at 2.66 Å
S ×1 at 0.2493 0.4573 0.2861; neighbours 1 S at 2.08 Å, 1 Ni at 2.16 Å, 2 Sn at 2.77–3.21 Å
S ×1 at 0.8979 0.9827 0.7579; neighbours 3 Sn at 2.42–3.11 Å, 1 Ag at 2.55 Å
Volume 318.8 Å³ per formula unit, formation energy -279 kJ/mol

* * *

K2PtBr6 polymorphs (±7 meV/atom)

a) Fm-3m, 263.7 Å³ per formula unit, relative energy 0 meV/atom
   K: 12 Br at 3.60 Å
   Pt: 6 Br at 2.46 Å
   Br: 1 Pt at 2.46 Å, 4 K at 3.60 Å

b) P-1, 300.1 Å³ per formula unit, relative energy 180 meV/atom
   K: 8 Br at 3.25–3.54 Å
   Pt: 4 Br at 2.43 Å
   Br: 1 Br at 2.35 Å, 2 K at 3.36–3.44 Å
   Br: 1 Pt at 2.43 Å, 3 K at 3.25–3.30 Å
   Br: 1 Pt at 2.43 Å, 3 K at 3.27–3.54 Å

* * *

Median bond lengths in relaxed crystals

- Pt–Br: neighbours 4, average length, median 2.44 Å, average length, middle 80% 2.42–2.76 Å, crystals 5, example RhPtN5Br6Cl
- Pt–Br: neighbours 6, average length, median 2.48 Å, average length, middle 80% 2.46–3.18 Å, crystals 4, example PtBr3